## Isostructural X2BiWPO8, X = K, Rb and Cs, Ibca (No. 73) (calculated, ±3 kJ/mol per atom)

| compound | a (Å) | b (Å) | c (Å) | volume per formula unit (Å³) | X–O distance (Å) | energy of formation (kJ/mol) |
| --- | --- | --- | --- | --- | --- | --- |
| K2BiWPO8 | 7.012 | 12.396 | 19.649 | 213.5 | 2.65 | -2803 |
| Rb2BiWPO8 | 7.045 | 12.445 | 20.369 | 223.2 | 2.82 | -2810 |
| Cs2BiWPO8 | 7.112 | 12.569 | 21.249 | 237.4 | 2.98 | -2821 |


## MgBi4W2O12 polymorphs (±12 kJ/mol)

a) P1, 275.7 Å³ per formula unit, energy above the lowest 0.0 kJ/mol
   Mg: 6 O at 2.00–2.39 Å
   Bi: 3 to 6 O at 2.15–2.89 Å
   W: 6 O at 1.76–2.23 Å
   O: 0 to 2 Mg at 2.00–2.39 Å, 0 to 4 Bi at 2.15–2.89 Å, 0 to 2 W at 1.76–2.23 Å

b) P1, 260.0 Å³ per formula unit, energy above the lowest 120.5 kJ/mol
   Mg: 6 O at 2.03–2.30 Å
   Bi: 4 to 6 O at 2.09–2.81 Å
   W: 6 O at 1.85–2.04 Å
   O: 0 to 2 W at 1.85–2.04 Å, 0 to 4 Bi at 2.09–2.81 Å, 0 to 1 Mg at 2.03–2.30 Å

c) P1, 298.0 Å³ per formula unit, energy above the lowest 57.8 kJ/mol
   Mg: 5 O at 1.99–2.57 Å
   Bi: 2 to 6 O at 2.14–2.64 Å
   W: 6 O at 1.78–2.17 Å
   O: 0 to 2 W at 1.78–2.17 Å, 0 to 3 Bi at 2.14–2.64 Å, 0 to 1 Mg at 1.99–2.57 Å

d) P1, 262.8 Å³ per formula unit, energy above the lowest 176.8 kJ/mol
   Mg: 5 O at 1.95–2.32 Å
   Bi: 5 to 6 O at 2.12–2.81 Å
   W: 6 O at 1.85–2.25 Å
   O: 0 to 2 W at 1.85–2.25 Å, 0 to 4 Bi at 2.12–2.81 Å, 0 to 1 Mg at 1.95–2.32 Å


## Mg2BiWO6 polymorphs (±6 kJ/mol)

a) P1, 118.4 Å³ per formula unit, energy above the lowest 0.0 kJ/mol; a = 5.310 Å, b = 5.330 Å, c = 5.652 Å, α = 90.9 °, β = 117.1 °, γ = 119.1 °
   Mg: 6 O at 1.99–2.30 Å
   Bi: 6 O at 2.18–2.66 Å
   W: 6 O at 1.84–2.08 Å
   O: 1 W at 1.84–2.08 Å, 2 Mg at 1.99–2.30 Å, 1 Bi at 2.18–2.66 Å

b) Pc, 128.9 Å³ per formula unit, energy above the lowest 45.3 kJ/mol; a = 5.867 Å, b = 5.654 Å, c = 9.681 Å, β = 126.6 °
   Mg: 5 O at 1.96–2.28 Å
   Bi: 4 O at 2.20–2.81 Å
   W: 6 O at 1.83–2.11 Å
   O: 1 W at 1.83–2.11 Å, 1 to 2 Mg at 1.96–2.28 Å, 0 to 1 Bi at 2.20–2.81 Å


## BiW2O8 polymorphs (±1.7 kcal/mol)

1) P-1, 158.9 Å³ per formula unit, energy above the lowest 17.1 kcal/mol
   Bi: 6 O at 2.34 Å
   W: 6 O at 1.76–2.15 Å
   O: 1 to 2 W at 1.76–2.15 Å, 0 to 1 Bi at 2.34 Å
2) P2, 145.1 Å³ per formula unit, energy above the lowest 0.0 kcal/mol
   Bi: 6 O at 2.06–2.38 Å
   W: 6 O at 1.76–2.27 Å
   O: 1 to 2 W at 1.76–2.27 Å, 0 to 1 Bi at 2.06–2.38 Å


## MgBiW2O8 polymorphs (±1.9 kcal/mol)

A) P1, 155.4 Å³ per formula unit, relative energy 0.0 kcal/mol; a = 5.013 Å, b = 5.583 Å, c = 6.145 Å, α = 105.6 °, β = 92.4 °, γ = 108.7 °
   Mg: 6 O at 1.96–2.27 Å
   Bi: 6 O at 2.20–2.85 Å
   W: 6 O at 1.76–2.23 Å
   O: 1 to 2 W at 1.76–2.23 Å, 0 to 1 Mg at 1.96–2.27 Å, 0 to 1 Bi at 2.20–2.85 Å
B) P1, 170.2 Å³ per formula unit, relative energy 18.5 kcal/mol; a = 5.269 Å, b = 5.959 Å, c = 6.308 Å, α = 106.5 °, β = 114.3 °, γ = 92.2 °
   Mg: 6 O at 1.97–2.44 Å
   Bi: 6 O at 2.15–2.78 Å
   W: 6 O at 1.76–2.18 Å
   O: 1 to 2 W at 1.76–2.18 Å, 0 to 1 Mg at 1.97–2.44 Å, 0 to 1 Bi at 2.15–2.78 Å


## Ba2BiWO6 polymorphs (±1.5 kcal/mol)

1) Fm-3m, 154.8 Å³ per formula unit, relative energy 9.9 kcal/mol
   Ba: 12 O at 3.02 Å
   Bi: 6 O at 2.30 Å
   W: 6 O at 1.96 Å
   O: 1 W at 1.96 Å, 1 Bi at 2.30 Å, 4 Ba at 3.02 Å
2) P1, 164.7 Å³ per formula unit, relative energy 0.0 kcal/mol
   Ba: 8 to 11 O at 2.49–3.60 Å
   Bi: 3 to 6 O at 2.07–2.90 Å
   W: 6 O at 1.83–2.23 Å
   O: 1 W at 1.83–2.23 Å, 2 to 4 Ba at 2.49–3.60 Å, 0 to 1 Bi at 2.07–2.90 Å


## CaBiWO5 polymorphs (±7 meV/atom)

1) P2_1/c, 147.0 Å³ per formula unit, energy above the lowest 30 meV/atom; a = 5.881 Å, b = 13.436 Å, c = 8.084 Å, β = 113.0 °
   Ca (0.893, 0.079, 0.307): 6 O at 2.28–2.40 Å
   Bi (0.441, 0.909, 0.344): 3 O at 2.15–2.70 Å
   W (0.219, 0.343, 0.496): 4 O at 1.77–1.80 Å
   O (0.775, 0.914, 0.191): 1 W at 1.80 Å, 1 Ca at 2.40 Å, 1 Bi at 2.70 Å
   O (0.995, 0.105, 0.066): 1 W at 1.77 Å, 1 Ca at 2.28 Å
   O (0.484, 0.842, 0.826): 1 W at 1.78 Å, 1 Ca at 2.31 Å
   O (0.739, 0.496, 0.009): 2 Bi at 2.15–2.21 Å, 2 Ca at 2.37 Å
   O (0.868, 0.718, 0.072): 1 W at 1.77 Å, 1 Ca at 2.31 Å
2) Pbca, 117.3 Å³ per formula unit, energy above the lowest 0 meV/atom; a = 5.713 Å, b = 15.003 Å, c = 10.951 Å
   Ca (0.502, 0.917, 0.858): 7 O at 2.29–2.55 Å
   Bi (0.935, 0.771, 0.339): 5 O at 2.10–2.66 Å
   W (0.062, 0.062, 0.921): 5 O at 1.79–2.14 Å, 1 W at 2.64 Å
   O (0.925, 0.155, 0.815): 1 W at 1.97 Å, 2 Bi at 2.18–2.35 Å
   O (0.255, 0.533, 0.527): 2 W at 1.95–2.14 Å, 2 Ca at 2.44–2.55 Å
   O (0.236, 0.687, 0.273): 2 Bi at 2.10–2.26 Å, 2 Ca at 2.37–2.51 Å
   O (0.672, 1.000, 0.706): 1 W at 1.79 Å, 2 Ca at 2.29–2.36 Å
   O (0.218, 0.356, 0.512): 1 W at 1.81 Å, 1 Ca at 2.33 Å, 1 Bi at 2.66 Å


## Relaxed crystal structures (±0.03 eV per atom)

Bi17W3O34
Space group P1 (No. 1), 54 atoms in the conventional cell
Cell: a = 10.230 Å, b = 10.378 Å, c = 10.412 Å, α = 108.71 °, β = 113.34 °, γ = 105.71 °
Bi ×1 at 0.2263 0.2649 0.3082; neighbours 5 O at 2.16–2.91 Å
Bi ×1 at 0.4613 0.8096 0.0557; neighbours 6 O at 2.10–2.80 Å
Bi ×1 at 0.3474 0.9853 0.3680; neighbours 5 O at 2.13–2.57 Å
Bi ×1 at 0.5107 0.6800 0.3899; neighbours 5 O at 2.15–2.36 Å
Bi ×1 at 0.0004 0.7244 0.9221; neighbours 6 O at 2.07–2.91 Å
Bi ×1 at 0.4186 0.9046 0.7149; neighbours 6 O at 2.08–2.84 Å
Bi ×1 at 0.2118 0.4101 0.9790; neighbours 6 O at 2.17–2.92 Å
Bi ×1 at 0.6428 0.4134 0.4609; neighbours 5 O at 2.14–2.38 Å
Bi ×1 at 0.8920 0.8676 0.2062; neighbours 6 O at 2.14–2.79 Å
Bi ×1 at 0.0523 0.5779 0.2435; neighbours 4 O at 2.06–2.83 Å
Bi ×1 at 0.5493 0.5960 0.7724; neighbours 5 O at 2.14–2.55 Å
Bi ×1 at 0.8086 0.0759 0.4834; neighbours 5 O at 2.05–2.63 Å
Bi ×1 at 0.9706 0.7855 0.5688; neighbours 6 O at 2.14–2.71 Å
Bi ×1 at 0.7080 0.3347 0.8190; neighbours 5 O at 2.17–2.51 Å
Bi ×1 at 0.2560 0.1823 0.6473; neighbours 7 O at 2.14–2.83 Å
Bi ×1 at 0.7704 0.2015 0.1642; neighbours 6 O at 2.09–2.84 Å
Bi ×1 at 0.3213 0.1027 0.0047; neighbours 7 O at 2.20–2.88 Å
W ×1 at 0.1472 0.4963 0.6418; neighbours 6 O at 1.78–2.21 Å
W ×1 at 0.9026 0.0213 0.8831; neighbours 6 O at 1.76–2.24 Å
W ×1 at 0.6018 0.4455 0.0912; neighbours 6 O at 1.76–2.16 Å
O ×1 at 0.8414 0.0544 0.2854; neighbours 3 Bi at 2.14–2.36 Å
O ×1 at 0.5518 0.0153 0.9734; neighbours 4 Bi at 2.09–2.84 Å
O ×1 at 0.6316 0.7501 0.0254; neighbours 3 Bi at 2.10–2.24 Å
O ×1 at 0.5842 0.8601 0.3073; neighbours 3 Bi at 2.21–2.36 Å
O ×1 at 0.2352 0.8596 0.1133; neighbours 3 Bi at 2.07–2.74 Å
O ×1 at 0.3166 0.4058 0.6405; neighbours 3 Bi at 2.14–2.91 Å, 1 W at 2.19 Å
O ×1 at 0.0258 0.5875 0.6639; neighbours 1 W at 1.79 Å, 2 Bi at 2.65–2.76 Å
O ×1 at 0.2785 0.5742 0.9009; neighbours 2 Bi at 2.16 Å, 1 W at 2.21 Å
O ×1 at 0.4656 0.5360 0.1605; neighbours 1 W at 2.10 Å, 2 Bi at 2.15–2.17 Å
O ×1 at 0.1989 0.8065 0.4083; neighbours 3 Bi at 2.06–2.70 Å
O ×1 at 0.7014 0.8806 0.7585; neighbours 1 W at 1.76 Å, 1 Bi at 2.84 Å
O ×1 at 0.0488 0.3176 0.6387; neighbours 1 W at 1.84 Å, 3 Bi at 2.42–2.92 Å
O ×1 at 0.9317 0.8936 0.0200; neighbours 2 Bi at 2.17–2.21 Å, 1 W at 2.23 Å
O ×1 at 0.9441 0.9613 0.5121; neighbours 4 Bi at 2.05–2.80 Å
O ×1 at 0.2499 0.9663 0.7403; neighbours 4 Bi at 2.08–2.71 Å
O ×1 at 0.4511 0.4727 0.4245; neighbours 3 Bi at 2.14–2.26 Å
O ×1 at 0.6799 0.4707 0.6989; neighbours 4 Bi at 2.17–2.91 Å
O ×1 at 0.9367 0.5939 0.0329; neighbours 3 Bi at 2.13–2.51 Å
O ×1 at 0.2316 0.5499 0.2037; neighbours 3 Bi at 2.11–2.36 Å
O ×1 at 0.3380 0.6902 0.7274; neighbours 1 W at 2.00 Å, 3 Bi at 2.22–2.80 Å
O ×1 at 0.7754 0.6178 0.2458; neighbours 1 W at 1.76 Å, 2 Bi at 2.71–2.78 Å
O ×1 at 0.4094 0.1928 0.3304; neighbours 4 Bi at 2.16–2.88 Å
O ×1 at 0.8993 0.1248 0.7763; neighbours 1 W at 1.77 Å, 1 Bi at 2.63 Å
O ×1 at 0.1625 0.1855 0.0575; neighbours 3 Bi at 2.20–2.70 Å, 1 W at 2.24 Å
O ×1 at 0.0741 0.4346 0.4358; neighbours 1 W at 1.78 Å, 2 Bi at 2.83 Å
O ×1 at 0.0079 0.9116 0.8066; neighbours 1 W at 1.96 Å, 3 Bi at 2.21–2.68 Å
O ×1 at 0.7105 0.3305 0.0340; neighbours 1 W at 1.95 Å, 2 Bi at 2.23–2.24 Å
O ×1 at 0.5860 0.4561 0.8997; neighbours 1 W at 1.98 Å, 2 Bi at 2.20–2.27 Å
O ×1 at 0.1748 0.0624 0.3715; neighbours 4 Bi at 2.13–2.46 Å
O ×1 at 0.4607 0.1518 0.6664; neighbours 4 Bi at 2.14–2.72 Å
O ×1 at 0.8986 0.1565 0.0520; neighbours 1 W at 1.89 Å, 1 Bi at 2.12 Å
O ×1 at 0.7280 0.6553 0.5034; neighbours 3 Bi at 2.17–2.25 Å
O ×1 at 0.5665 0.3179 0.1879; neighbours 1 W at 1.94 Å, 3 Bi at 2.32–2.73 Å
O ×1 at 0.3542 0.2765 0.9226; neighbours 1 W at 2.16 Å, 3 Bi at 2.23–2.37 Å
Volume 854.7 Å³ per formula unit, formation energy -75.27 eV per formula unit

Bi17W3O33
Space group P1 (No. 1), 53 atoms in the conventional cell
Cell: a = 10.070 Å, b = 10.242 Å, c = 10.456 Å, α = 108.61 °, β = 116.86 °, γ = 101.44 °
Bi ×1 at 0.8304 0.3954 0.6011; neighbours 3 O at 2.16–2.88 Å
Bi ×1 at 0.6848 0.5771 0.9273; neighbours 5 O at 2.14–2.61 Å
Bi ×1 at 0.9773 0.1040 0.6703; neighbours 4 O at 2.09–2.83 Å
Bi ×1 at 0.4529 0.0928 0.1577; neighbours 6 O at 2.09–2.78 Å
Bi ×1 at 0.8827 0.2132 0.3027; neighbours 7 O at 2.21–2.72 Å
Bi ×1 at 0.1478 0.6916 0.0387; neighbours 6 O at 2.17–2.80 Å
Bi ×1 at 0.3910 0.1743 0.7827; neighbours 7 O at 2.15–2.64 Å
Bi ×1 at 0.6413 0.6925 0.5545; neighbours 5 O at 2.06–2.74 Å
Bi ×1 at 0.1205 0.8174 0.7217; neighbours 5 O at 2.09–2.53 Å
Bi ×1 at 0.3394 0.2950 0.4576; neighbours 5 O at 2.18–2.75 Å
Bi ×1 at 0.8744 0.2953 0.9760; neighbours 5 O at 2.17–2.63 Å
Bi ×1 at 0.5704 0.7933 0.1982; neighbours 6 O at 2.16–2.62 Å
Bi ×1 at 0.5530 0.8819 0.8589; neighbours 8 O at 2.14–2.84 Å
Bi ×1 at 0.0548 0.9306 0.3543; neighbours 7 O at 2.21–2.76 Å
Bi ×1 at 0.2985 0.4098 0.1114; neighbours 6 O at 2.16–2.69 Å
Bi ×1 at 0.2603 0.5101 0.7419; neighbours 7 O at 2.27–2.88 Å
Bi ×1 at 0.1917 0.5851 0.3879; neighbours 6 O at 2.19–2.79 Å
W ×1 at 0.7563 0.5097 0.2446; neighbours 6 O at 1.81–2.18 Å
W ×1 at 0.9680 0.0057 0.0146; neighbours 6 O at 1.79–2.12 Å
W ×1 at 0.4625 0.9763 0.4917; neighbours 5 O at 1.77–2.07 Å
O ×1 at 0.9245 0.6127 0.4573; neighbours 1 W at 1.82 Å, 1 Bi at 2.38 Å
O ×1 at 0.9270 0.2904 0.7504; neighbours 3 Bi at 2.09–2.63 Å
O ×1 at 0.5718 0.1100 0.4627; neighbours 1 W at 1.77 Å, 2 Bi at 2.78–2.88 Å
O ×1 at 0.8514 0.8613 0.0345; neighbours 1 W at 1.83 Å, 3 Bi at 2.61–2.82 Å
O ×1 at 0.6701 0.3214 0.2230; neighbours 1 W at 1.85 Å, 2 Bi at 2.52–2.53 Å
O ×1 at 0.5603 0.8318 0.4515; neighbours 1 W at 1.97 Å, 2 Bi at 2.12–2.60 Å
O ×1 at 0.3698 0.8586 0.1056; neighbours 3 Bi at 2.16–2.17 Å
O ×1 at 0.1412 0.9644 0.0422; neighbours 1 W at 1.79 Å, 2 Bi at 2.64–2.80 Å
O ×1 at 0.6358 0.4084 0.0013; neighbours 1 W at 2.01 Å, 2 Bi at 2.16–2.47 Å
O ×1 at 0.9326 0.4295 0.2198; neighbours 1 W at 2.18 Å, 3 Bi at 2.20–2.66 Å
O ×1 at 0.4282 0.3912 0.7136; neighbours 4 Bi at 2.18–2.56 Å
O ×1 at 0.6471 0.0267 0.1862; neighbours 4 Bi at 2.12–2.84 Å
O ×1 at 0.3624 0.0228 0.9122; neighbours 4 Bi at 2.09–2.76 Å
O ×1 at 0.1513 0.9414 0.5953; neighbours 4 Bi at 2.18–2.83 Å
O ×1 at 0.1146 0.4909 0.1147; neighbours 4 Bi at 2.18–2.44 Å
O ×1 at 0.3821 0.5147 0.3657; neighbours 4 Bi at 2.17–2.75 Å
O ×1 at 0.9587 0.0874 0.4541; neighbours 3 Bi at 2.13–2.31 Å
O ×1 at 0.5209 0.9921 0.6954; neighbours 1 W at 1.88 Å, 2 Bi at 2.28–2.64 Å
O ×1 at 0.6039 0.5695 0.2599; neighbours 1 W at 1.81 Å, 3 Bi at 2.57–2.74 Å
O ×1 at 0.0613 0.5990 0.7794; neighbours 4 Bi at 2.22–2.53 Å
O ×1 at 0.8118 0.1103 0.0324; neighbours 1 W at 2.11 Å, 3 Bi at 2.22–2.48 Å
O ×1 at 0.3291 0.5992 0.0619; neighbours 4 Bi at 2.16–2.87 Å
O ×1 at 0.3267 0.0986 0.5169; neighbours 1 W at 2.07 Å, 3 Bi at 2.28–2.35 Å
O ×1 at 0.2796 0.7189 0.7058; neighbours 4 Bi at 2.09–2.77 Å
O ×1 at 0.8302 0.6753 0.1996; neighbours 1 W at 1.99 Å, 2 Bi at 2.25–2.49 Å
O ×1 at 0.5242 0.6765 0.9520; neighbours 4 Bi at 2.14–2.60 Å
O ×1 at 0.0582 0.2045 0.0221; neighbours 1 W at 2.02 Å, 2 Bi at 2.17–2.41 Å
O ×1 at 0.2554 0.8263 0.3235; neighbours 1 W at 1.87 Å, 3 Bi at 2.41–2.79 Å
O ×1 at 0.5408 0.6894 0.6876; neighbours 2 Bi at 2.06–2.14 Å
O ×1 at 0.8428 0.9190 0.7950; neighbours 1 W at 1.81 Å, 1 Bi at 2.37 Å
O ×1 at 0.2195 0.2580 0.8077; neighbours 4 Bi at 2.09–2.88 Å
O ×1 at 0.1946 0.4221 0.4819; neighbours 4 Bi at 2.18–2.72 Å
O ×1 at 0.0892 0.1267 0.2702; neighbours 1 W at 2.12 Å, 3 Bi at 2.20–2.53 Å
Volume 833.6 Å³ per formula unit, formation energy -73.14 eV per formula unit

Bi2WO6
Space group Aea2 (No. 41), 36 atoms in the conventional cell
Cell: a = 5.468 Å, b = 16.315 Å, c = 5.484 Å
Bi ×8 at 0.4762 0.1727 0.4578; neighbours 6 O at 2.16–2.57 Å
W ×4 at 0.0000 0.5000 0.9898; neighbours 6 O at 1.79–2.15 Å
O ×8 at 0.0716 0.1091 0.5633; neighbours 1 W at 1.87 Å, 2 Bi at 2.41–2.51 Å
O ×8 at 0.2539 0.4807 0.2825; neighbours 2 W at 1.79–2.15 Å
O ×8 at 0.7347 0.2503 0.2465; neighbours 4 Bi at 2.16–2.57 Å
Volume 122.3 Å³ per formula unit, formation energy -15.64 eV per formula unit


## YBiW2O8 polymorphs (±1.9 kcal/mol)

a) P2/c, 150.5 Å³ per formula unit, energy above the lowest 0.0 kcal/mol; a = 5.316 Å, b = 5.525 Å, c = 11.029 Å, β = 111.7 °
   Y: 8 O at 2.28–2.51 Å
   Bi: 8 O at 2.29–2.82 Å
   W: 6 O at 1.86–2.19 Å
   O: 1 to 2 W at 1.86–2.19 Å, 1 Bi at 2.29–2.82 Å, 1 Y at 2.28–2.51 Å
b) P1, 152.6 Å³ per formula unit, energy above the lowest 13.2 kcal/mol; a = 5.280 Å, b = 5.499 Å, c = 6.222 Å, α = 115.4 °, β = 108.3 °, γ = 90.8 °
   Y: 8 O at 2.26–2.54 Å
   Bi: 8 O at 2.17–2.79 Å
   W: 6 O at 1.77–2.19 Å
   O: 1 to 2 W at 1.77–2.19 Å, 1 Y at 2.26–2.54 Å, 1 Bi at 2.17–2.79 Å